## Crystal structure (computed, ±0.03 eV/atom)

### Cs2CuTaI6
Space group Fm-3m (No. 225), 40 atoms in the conventional cell
Cell: a = 11.384 Å
Cs ×8 at 0.7500 0.7500 0.2500
Ta ×4 at 0.0000 0.0000 0.0000
Cu ×4 at 0.5000 0.5000 0.5000
I ×24 at 0.2513 0.0000 0.5000
Volume 368.8 Å³ per formula unit, formation energy -0.874 eV/atom